# Crystal structures (calculated, from a machine-learned potential, ±0.05 eV per atom)

### KBaN3
Space group P1 (No. 1), 20 atoms in the conventional cell
Cell: a = 4.137 Å, b = 8.878 Å, c = 12.351 Å, α = 88.85 °, β = 84.70 °, γ = 89.39 °
K ×1 at 0.6701 0.0381 0.6952; neighbours 5 N at 2.71–3.16 Å
K ×1 at 0.0746 0.4747 0.7879; neighbours 5 N at 2.80–3.11 Å
K ×1 at 0.2681 0.2094 0.4788; neighbours 9 N at 2.79–3.61 Å
K ×1 at 0.2723 0.7780 0.4883; neighbours 6 N at 2.81–3.53 Å
Ba ×1 at 0.7861 0.9994 0.2804; neighbours 7 N at 2.44–2.98 Å
Ba ×1 at 0.9373 0.4994 0.2558; neighbours 8 N at 2.62–3.00 Å
Ba ×1 at 0.4768 0.7108 0.0255; neighbours 6 N at 2.72–3.41 Å
Ba ×1 at 0.4985 0.2991 0.0287; neighbours 9 N at 2.70–3.52 Å
N ×1 at 0.0202 0.0657 0.9107; neighbours 2 N at 1.18 Å, 1 K at 3.16 Å, 2 Ba at 3.24–3.33 Å
N ×1 at 0.7775 0.9960 0.4781; neighbours 1 Ba at 2.44 Å, 5 K at 2.71–2.86 Å
N ×1 at 0.7377 0.4322 0.5760; neighbours 2 N at 1.18 Å, 3 K at 3.11 Å
N ×1 at 0.0048 0.5002 0.0281; neighbours 5 Ba at 2.70–2.86 Å, 1 K at 2.97 Å
N ×1 at 0.8723 0.4944 0.5001; neighbours 1 N at 1.18 Å, 4 K at 3.00–3.61 Å, 1 Ba at 3.00 Å
N ×1 at 0.4767 0.7033 0.2505; neighbours 1 N at 1.22 Å, 4 Ba at 2.62–2.98 Å, 1 K at 3.06 Å
N ×1 at 0.6044 0.3685 0.6526; neighbours 1 N at 1.19 Å, 4 K at 2.80–3.04 Å
N ×1 at 0.4766 0.2969 0.2525; neighbours 1 N at 1.23 Å, 4 Ba at 2.64–2.95 Å, 1 K at 2.94 Å
N ×1 at 0.2527 0.7935 0.2455; neighbours 1 N at 1.22 Å, 4 Ba at 2.66–2.95 Å, 1 K at 3.01 Å
N ×1 at 0.9023 0.9741 0.9719; neighbours 1 N at 1.18 Å, 3 Ba at 2.97–3.41 Å
N ×1 at 0.2552 0.2074 0.2445; neighbours 1 N at 1.23 Å, 4 Ba at 2.69–2.91 Å, 1 K at 2.90 Å
N ×1 at 0.1358 0.1589 0.8489; neighbours 1 N at 1.19 Å, 3 K at 2.90–3.04 Å, 2 Ba at 3.08–3.52 Å
Volume 112.9 Å³ per formula unit, formation energy -0.49 eV per formula unit

---

### K2BaN4O8
Space group C2/m (No. 12), 120 atoms in the conventional cell
Cell: a = 12.955 Å, b = 12.268 Å, c = 12.965 Å, β = 119.90 °
K ×8 at 0.6749 0.7482 0.8344; neighbours 9 O at 2.77–3.42 Å
K ×8 at 0.3406 0.7497 0.6652; neighbours 9 O at 2.74–3.39 Å
Ba ×2 at 0.0000 0.5000 0.0000; neighbours 8 O at 2.93–2.98 Å
Ba ×2 at 0.5000 0.0000 0.5000; neighbours 8 O at 2.93–2.98 Å
Ba ×2 at 0.5000 0.5000 0.0000; neighbours 8 O at 2.83–2.92 Å
Ba ×2 at 0.5000 0.5000 0.5000; neighbours 8 O at 2.83–2.92 Å
N ×4 at 0.5000 0.7684 0.5000; neighbours 2 O at 1.26 Å
N ×4 at 0.9900 0.5000 0.2322; neighbours 2 O at 1.26 Å
N ×4 at 0.5000 0.7683 0.0000; neighbours 2 O at 1.26 Å
N ×4 at 0.7656 0.0000 0.9971; neighbours 2 O at 1.26 Å
N ×4 at 0.2434 0.0000 0.7312; neighbours 2 O at 1.26 Å
N ×4 at 0.2692 0.5000 0.5050; neighbours 2 O at 1.26 Å
N ×4 at 0.2406 0.5000 0.7357; neighbours 2 O at 1.26 Å
N ×4 at 0.4930 0.5000 0.2347; neighbours 2 O at 1.26 Å
O ×8 at 0.5068 0.5863 0.7128; neighbours 1 N at 1.26 Å, 2 K at 2.78 Å, 1 Ba at 2.92 Å
O ×8 at 0.5942 0.7140 0.5555; neighbours 1 N at 1.26 Å, 3 K at 2.81–3.39 Å, 1 Ba at 2.83 Å
O ×8 at 0.2826 0.0863 0.4942; neighbours 1 N at 1.26 Å, 2 K at 2.75–2.80 Å, 1 Ba at 2.98 Å
O ×8 at 0.7128 0.9137 0.9960; neighbours 1 N at 1.26 Å, 2 K at 2.78 Å, 1 Ba at 2.98 Å
O ×8 at 0.7929 0.9137 0.7881; neighbours 1 N at 1.26 Å, 2 K at 2.78–2.81 Å, 1 Ba at 2.92 Å
O ×8 at 0.2969 0.9137 0.7821; neighbours 1 N at 1.26 Å, 2 K at 2.74–2.82 Å, 1 Ba at 2.93 Å
O ×8 at 0.9623 0.7860 0.0565; neighbours 1 N at 1.26 Å, 3 K at 2.80–3.42 Å, 1 Ba at 2.83 Å
O ×8 at 0.5127 0.0864 0.7169; neighbours 1 N at 1.26 Å, 2 K at 2.77–2.82 Å, 1 Ba at 2.93 Å
Volume 223.3 Å³ per formula unit, formation energy -16.38 eV per formula unit

---

### K4Ba2N7O16
Space group C2 (No. 5), 116 atoms in the conventional cell
Cell: a = 12.979 Å, b = 12.014 Å, c = 12.967 Å, β = 119.57 °
K ×4 at 0.6615 0.7507 0.8320; neighbours 9 O at 2.71–3.46 Å
K ×4 at 0.1619 0.7505 0.8338; neighbours 9 O at 2.68–3.48 Å
K ×4 at 0.3193 0.2530 0.6641; neighbours 9 O at 2.71–3.40 Å
K ×4 at 0.3325 0.7484 0.6635; neighbours 8 O at 2.72–3.29 Å
Ba ×2 at 0.0000 0.0004 0.0000; neighbours 8 O at 2.78–2.94 Å
Ba ×2 at 0.0000 0.9951 0.5000; neighbours 8 O at 2.74–2.96 Å
Ba ×2 at 0.5000 0.0006 0.0000; neighbours 2 N at 2.78 Å, 12 O at 2.94–3.60 Å
Ba ×2 at 0.0000 0.5238 0.5000; neighbours 10 O at 2.88–3.07 Å
N ×4 at 0.4941 0.4987 0.7336; neighbours 2 O at 1.26 Å
N ×4 at 0.7579 0.0018 0.7665; neighbours 2 O at 1.25 Å
N ×4 at 0.0088 0.5049 0.2683; neighbours 2 O at 1.26 Å
N ×4 at 0.2385 0.4962 0.2351; neighbours 2 O at 1.26 Å
N ×2 at 0.5000 0.2318 0.0000; neighbours 2 O at 1.26 Å, 1 Ba at 2.78 Å
N ×2 at 0.5000 0.7691 0.0000; neighbours 2 O at 1.26 Å, 1 Ba at 2.78 Å
N ×4 at 0.2687 0.5007 0.0039; neighbours 2 O at 1.26 Å
N ×4 at 0.2674 0.5002 0.4974; neighbours 2 O at 1.25 Å
O ×4 at 0.9934 0.9106 0.7857; neighbours 1 N at 1.26 Å, 2 K at 2.74–2.77 Å, 1 Ba at 2.94 Å
O ×4 at 0.4968 0.5867 0.7871; neighbours 1 N at 1.26 Å, 2 K at 2.74 Å, 1 Ba at 2.93 Å
O ×4 at 0.7003 0.9164 0.7139; neighbours 1 N at 1.25 Å, 2 K at 2.71–2.76 Å, 1 Ba at 3.00 Å
O ×4 at 0.2089 0.5921 0.7177; neighbours 1 N at 1.26 Å, 2 K at 2.68–2.78 Å, 1 Ba at 2.91 Å
O ×4 at 0.0095 0.4159 0.2179; neighbours 1 N at 1.26 Å, 2 K at 2.74–2.80 Å, 1 Ba at 2.95 Å
O ×4 at 0.0133 0.5920 0.2168; neighbours 1 N at 1.26 Å, 2 K at 2.74–2.78 Å, 1 Ba at 2.94 Å
O ×4 at 0.2897 0.4083 0.2885; neighbours 1 N at 1.26 Å, 2 K at 2.74–2.75 Å, 1 Ba at 2.94 Å
O ×4 at 0.2914 0.5842 0.2860; neighbours 1 N at 1.26 Å, 2 K at 2.74–2.76 Å, 1 Ba at 2.96 Å
O ×4 at 0.4068 0.2869 0.9403; neighbours 1 N at 1.26 Å, 2 Ba at 2.78–3.60 Å, 3 K at 2.81–3.48 Å
O ×4 at 0.4063 0.7140 0.9433; neighbours 1 N at 1.26 Å, 2 Ba at 2.78–3.60 Å, 3 K at 2.80–3.46 Å
O ×4 at 0.9806 0.7569 0.5394; neighbours 1 O at 1.34 Å, 2 Ba at 2.88–2.94 Å, 2 K at 3.22–3.35 Å
O ×4 at 0.4730 0.7165 0.5327; neighbours 1 O at 1.34 Å, 1 Ba at 2.74 Å, 3 K at 3.07–3.44 Å
O ×4 at 0.2167 0.5883 0.0053; neighbours 1 N at 1.26 Å, 2 K at 2.73–2.77 Å, 1 Ba at 2.97 Å
O ×4 at 0.2173 0.4123 0.0043; neighbours 1 N at 1.26 Å, 2 K at 2.72–2.77 Å, 1 Ba at 2.99 Å
O ×4 at 0.2117 0.4143 0.4953; neighbours 1 N at 1.25 Å, 2 K at 2.72–2.74 Å, 1 Ba at 3.07 Å
O ×4 at 0.2168 0.5900 0.4951; neighbours 1 N at 1.26 Å, 2 K at 2.71 Å, 1 Ba at 2.95 Å
Volume 439.6 Å³ per formula unit, formation energy -31.60 eV per formula unit

---

### K2Na2BaTi4Si8O32
Space group Cm (No. 8), 98 atoms in the conventional cell
Cell: a = 14.546 Å, b = 13.740 Å, c = 7.785 Å, β = 118.70 °
K ×2 at 0.4070 0.0000 0.6756; neighbours 11 O at 2.79–3.47 Å
K ×2 at 0.5890 0.0000 0.3069; neighbours 11 O at 2.75–3.50 Å
Ba ×2 at 0.0637 0.0000 0.3571; neighbours 11 O at 2.64–3.33 Å
Na ×4 at 0.5912 0.2663 0.9670; neighbours 7 O at 2.24–2.85 Å
Ti ×4 at 0.2627 0.2557 0.5068; neighbours 6 O at 1.80–2.25 Å
Ti ×4 at 0.4866 0.7220 0.5032; neighbours 6 O at 1.81–2.25 Å
Si ×4 at 0.2131 0.1118 0.7985; neighbours 4 O at 1.60–1.65 Å
Si ×4 at 0.7873 0.1088 0.1905; neighbours 4 O at 1.61–1.64 Å
Si ×4 at 0.3203 0.1123 0.2511; neighbours 4 O at 1.61–1.64 Å
Si ×4 at 0.6718 0.1122 0.7381; neighbours 4 O at 1.61–1.65 Å
O ×4 at 0.5891 0.6216 0.6573; neighbours 1 Si at 1.61 Å, 1 Ti at 1.96 Å, 1 Ba at 2.75 Å, 1 Na at 2.85 Å
O ×4 at 0.4123 0.6166 0.3250; neighbours 1 Si at 1.61 Å, 1 Ti at 1.94 Å, 1 Ba at 2.64 Å
O ×4 at 0.5914 0.7186 0.3648; neighbours 1 O at 1.32 Å, 2 Ti at 2.25 Å, 1 Ba at 3.03 Å
O ×4 at 0.4006 0.7183 0.6110; neighbours 2 Ti at 1.80 Å, 1 Na at 2.83 Å
O ×4 at 0.4208 0.1808 0.3123; neighbours 1 Si at 1.61 Å, 1 Ti at 1.88 Å, 1 K at 3.50 Å
O ×4 at 0.5761 0.1835 0.6988; neighbours 1 Si at 1.61 Å, 1 Ti at 1.95 Å, 1 Na at 2.29 Å, 1 K at 3.47 Å
O ×4 at 0.2662 0.1272 0.3874; neighbours 1 Si at 1.61 Å, 1 Ti at 2.01 Å, 1 K at 2.81 Å, 1 Ba at 3.33 Å
O ×4 at 0.7153 0.1336 0.5870; neighbours 1 Si at 1.61 Å, 1 Ti at 1.90 Å, 1 K at 2.77 Å
O ×2 at 0.3626 0.0000 0.2734; neighbours 2 Si at 1.64 Å, 2 K at 2.88–3.18 Å
O ×2 at 0.6262 0.0000 0.7007; neighbours 2 Si at 1.65 Å, 2 K at 2.85–3.10 Å
O ×4 at 0.2344 0.1292 0.0209; neighbours 2 Si at 1.62 Å, 1 Na at 2.39 Å
O ×4 at 0.7606 0.1230 0.9643; neighbours 2 Si at 1.62 Å
O ×2 at 0.2465 0.0000 0.7758; neighbours 2 Si at 1.65 Å, 1 K at 2.79 Å, 1 Ba at 3.06 Å
O ×2 at 0.7462 0.0000 0.2071; neighbours 2 Si at 1.64 Å, 1 K at 2.75 Å
O ×4 at 0.2780 0.1820 0.7320; neighbours 1 Si at 1.60 Å, 1 Ti at 1.94 Å, 1 K at 3.28 Å
O ×4 at 0.7236 0.1850 0.2515; neighbours 1 Si at 1.61 Å, 1 Ti at 1.96 Å, 1 Na at 2.40 Å, 1 K at 3.36 Å
O ×4 at 0.5474 0.6788 0.1890; neighbours 1 O at 1.32 Å, 1 Na at 2.24 Å, 1 Ba at 2.74 Å
O ×4 at 0.4584 0.1470 0.9688; neighbours 1 Na at 2.54 Å, 2 K at 2.87–3.13 Å
Volume 682.4 Å³ per formula unit, formation energy -129.28 eV per formula unit

---

### K4BaNb5O15
Space group C2/m (No. 12), 50 atoms in the conventional cell
Cell: a = 16.963 Å, b = 5.651 Å, c = 6.927 Å, β = 105.80 °
K ×4 at 0.4003 0.0000 0.5985; neighbours 12 O at 2.82–2.84 Å
K ×4 at 0.2995 0.5000 0.2004; neighbours 12 O at 2.82–2.85 Å
Ba ×2 at 0.0000 0.0000 0.0000; neighbours 12 O at 2.81–2.83 Å
Nb ×4 at 0.2986 0.5000 0.6964; neighbours 6 O at 1.98–2.02 Å
Nb ×4 at 0.1022 0.5000 0.9007; neighbours 6 O at 1.97–2.03 Å
Nb ×2 at 0.0000 0.0000 0.5000; neighbours 6 O at 2.00 Å
O ×8 at 0.3509 0.7484 0.9009; neighbours 2 Nb at 1.99–2.02 Å, 1 Ba at 2.81 Å, 3 K at 2.83 Å
O ×4 at 0.2500 0.2500 0.5000; neighbours 2 Nb at 1.98 Å, 4 K at 2.82 Å
O ×8 at 0.0497 0.2479 0.7021; neighbours 2 Nb at 2.00 Å, 1 Ba at 2.81 Å, 3 K at 2.82 Å
O ×4 at 0.2000 0.5000 0.7996; neighbours 2 Nb at 1.97–1.99 Å, 4 K at 2.82 Å
O ×4 at 0.0993 0.0000 0.3969; neighbours 2 Nb at 2.00 Å, 1 Ba at 2.81 Å, 3 K at 2.83–2.85 Å
O ×2 at 0.5000 0.0000 0.0000; neighbours 2 Nb at 2.03 Å, 2 Ba at 2.83 Å, 2 K at 2.83 Å
Volume 319.5 Å³ per formula unit, formation energy -71.17 eV per formula unit

---

### K2BaNb2S11
Space group P2_1/c (No. 14), 128 atoms in the conventional cell
Cell: a = 14.492 Å, b = 12.519 Å, c = 17.372 Å, β = 94.56 °
K ×4 at 0.1032 0.6174 0.5684; neighbours 9 S at 3.06–3.71 Å
K ×4 at 0.1468 0.5518 0.9074; neighbours 11 S at 3.14–3.78 Å
K ×4 at 0.3244 0.7615 0.7321; neighbours 10 S at 3.11–3.59 Å
K ×4 at 0.1416 0.2524 0.7885; neighbours 10 S at 3.08–4.01 Å
Ba ×4 at 0.3824 0.1139 0.6051; neighbours 11 S at 3.17–3.80 Å
Ba ×4 at 0.6518 0.5664 0.5716; neighbours 10 S at 3.16–3.82 Å
Nb ×4 at 0.5945 0.9308 0.8356; neighbours 7 S at 2.26–2.85 Å
Nb ×4 at 0.6189 0.8855 0.6398; neighbours 7 S at 2.26–2.74 Å
Nb ×4 at 0.1485 0.9659 0.6421; neighbours 7 S at 2.24–2.79 Å
Nb ×4 at 0.1051 0.9529 0.8348; neighbours 7 S at 2.24–2.79 Å
S ×4 at 0.4896 0.8937 0.5373; neighbours 1 S at 2.06 Å, 1 Nb at 2.48 Å, 2 Ba at 3.21–3.42 Å
S ×4 at 0.3251 0.5672 0.5801; neighbours 1 S at 2.09 Å, 1 Nb at 2.48 Å, 1 Ba at 3.16 Å, 2 K at 3.27–3.59 Å
S ×4 at 0.5063 0.8528 0.9211; neighbours 1 Nb at 2.26 Å, 3 Ba at 3.38–3.53 Å
S ×4 at 0.2453 0.0071 0.7664; neighbours 2 Nb at 2.53 Å, 2 Ba at 3.17–3.80 Å, 2 K at 3.35–3.45 Å
S ×4 at 0.0709 0.0803 0.5427; neighbours 1 S at 2.06 Å, 1 Nb at 2.45 Å, 2 K at 3.14–3.36 Å
S ×4 at 0.5054 0.5771 0.7116; neighbours 1 S at 2.07 Å, 1 Nb at 2.44 Å, 2 Ba at 3.35–3.49 Å, 1 K at 3.53 Å
S ×4 at 0.2539 0.0759 0.0955; neighbours 1 S at 2.09 Å, 1 Nb at 2.42 Å, 1 K at 3.27 Å, 1 Ba at 3.31 Å
S ×4 at 0.2956 0.5177 0.7778; neighbours 1 S at 2.08 Å, 2 Nb at 2.46–2.85 Å, 3 K at 3.19–4.01 Å
S ×4 at 0.1197 0.0760 0.9288; neighbours 1 Nb at 2.24 Å, 3 K at 3.28–3.45 Å, 1 Ba at 3.31 Å
S ×4 at 0.2603 0.8970 0.5758; neighbours 1 Nb at 2.24 Å, 1 Ba at 3.26 Å, 2 K at 3.27–3.30 Å
S ×4 at 0.4906 0.7605 0.6068; neighbours 1 S at 2.06 Å, 1 Nb at 2.46 Å, 1 K at 3.37 Å, 1 Ba at 3.46 Å
S ×4 at 0.6522 0.7784 0.7614; neighbours 2 Nb at 2.49–2.52 Å, 1 Ba at 3.17 Å, 1 K at 3.19 Å
S ×4 at 0.0202 0.8404 0.6159; neighbours 1 S at 2.08 Å, 1 Nb at 2.45 Å, 3 K at 3.17–3.59 Å
S ×4 at 0.0604 0.0376 0.2064; neighbours 1 S at 2.07 Å, 1 Nb at 2.45 Å, 3 K at 3.17–3.78 Å
S ×4 at 0.1630 0.1597 0.6193; neighbours 1 S at 2.06 Å, 1 Nb at 2.47 Å, 1 K at 3.20 Å, 1 Ba at 3.26 Å
S ×4 at 0.1045 0.8042 0.7150; neighbours 1 S at 2.08 Å, 2 Nb at 2.50–2.79 Å, 3 K at 3.22–3.62 Å
S ×4 at 0.2082 0.8112 0.8876; neighbours 1 S at 2.09 Å, 1 Nb at 2.45 Å, 3 K at 3.35–3.71 Å, 1 Ba at 3.82 Å
S ×4 at 0.3703 0.5796 0.8751; neighbours 1 S at 2.08 Å, 1 Nb at 2.45 Å, 2 K at 3.35–3.40 Å, 1 Ba at 3.60 Å
S ×4 at 0.0201 0.0618 0.7313; neighbours 1 S at 2.07 Å, 2 Nb at 2.50–2.79 Å, 2 K at 3.08–3.28 Å
S ×4 at 0.0685 0.7913 0.9050; neighbours 1 S at 2.09 Å, 1 Nb at 2.44 Å, 2 K at 3.06–3.20 Å
S ×4 at 0.7245 0.8185 0.5642; neighbours 1 Nb at 2.26 Å, 2 K at 3.19–3.48 Å, 2 Ba at 3.32 Å
S ×4 at 0.4741 0.9382 0.7243; neighbours 1 S at 2.07 Å, 2 Nb at 2.50–2.74 Å, 1 K at 3.11 Å, 1 Ba at 3.23 Å
Volume 392.7 Å³ per formula unit, formation energy -18.05 eV per formula unit